# Crystal structures (computed, machine-learned potential, ±1.2 kcal/mol per atom)

RhAg3
Space group P6_3/mmc (No. 194), 8 atoms in the conventional cell
Cell: a = 5.660 Å, c = 4.606 Å
Ag ×6 at 0.3362 0.1681 0.7500; neighbours 8 Ag at 2.81–2.85 Å, 4 Rh at 2.82 Å
Rh ×2 at 0.6667 0.3333 0.2500; neighbours 12 Ag at 2.82 Å
Volume 63.9 Å³ per formula unit, formation energy 23 kcal/mol
Same arrangement of atoms: Li3Rh, VSn3, SrCe3, HfZr3

Pr2Ta2O9
Space group C2/m (No. 12), 26 atoms in the conventional cell
Cell: a = 15.155 Å, b = 3.806 Å, c = 6.437 Å, β = 114.13 °
Pr ×4 at 0.7842 0.5000 0.3025; neighbours 9 O at 2.24–2.67 Å
Ta ×4 at 0.5413 0.5000 0.7623; neighbours 6 O at 1.87–2.12 Å
O ×4 at 0.5858 0.5000 0.4900; neighbours 2 Ta at 1.95–2.12 Å, 2 Pr at 2.67 Å
O ×4 at 0.7125 0.0000 0.3471; neighbours 3 Pr at 2.24–2.27 Å
O ×2 at 0.0000 0.0000 0.0000; neighbours 2 Ta at 1.87 Å
O ×4 at 0.5590 0.0000 0.7458; neighbours 2 Ta at 1.93 Å, 1 Pr at 2.52 Å
O ×4 at 0.6834 0.5000 0.9289; neighbours 1 Ta at 1.98 Å, 3 Pr at 2.26–2.58 Å
Volume 169.4 Å³ per formula unit, formation energy -929 kcal/mol

ZnBi2O4
Space group P2_1/c (No. 14), 28 atoms in the conventional cell
Cell: a = 3.521 Å, b = 11.854 Å, c = 10.977 Å, β = 102.16 °
Zn ×4 at 0.9081 0.1672 0.5930; neighbours 4 O at 1.97–2.01 Å
Bi ×4 at 0.3857 0.3841 0.8150; neighbours 6 O at 2.11–2.75 Å
Bi ×4 at 0.8317 0.5940 0.6126; neighbours 5 O at 2.15–2.63 Å
O ×4 at 0.6859 0.9861 0.9024; neighbours 4 Bi at 2.16–2.64 Å
O ×4 at 0.9857 0.9713 0.2993; neighbours 1 Zn at 2.01 Å, 3 Bi at 2.15–2.75 Å
O ×4 at 0.6522 0.6693 0.9963; neighbours 2 Zn at 2.00 Å, 1 Bi at 2.20 Å
O ×4 at 0.0490 0.7333 0.2606; neighbours 1 Zn at 1.97 Å, 3 Bi at 2.11–2.70 Å
Volume 112.0 Å³ per formula unit, formation energy -198 kcal/mol

Rb3H12B12I
Space group R-3m (No. 166), 84 atoms in the conventional cell
Cell: a = 10.232 Å, c = 11.386 Å
Rb ×9 at 0.1667 0.8333 0.3333; neighbours 8 H at 2.98–3.07 Å, 2 I at 3.51 Å, 10 B at 3.57–3.79 Å
B ×18 at 0.4795 0.2398 0.3613; neighbours 1 H at 1.20 Å, 5 B at 1.77 Å, 3 Rb at 3.71–3.79 Å
B ×18 at 0.9423 0.0577 0.1179; neighbours 1 H at 1.19 Å, 5 B at 1.77 Å, 2 Rb at 3.57 Å
H ×18 at 0.1735 0.8265 0.6178; neighbours 1 B at 1.20 Å, 2 Rb at 3.07 Å
H ×18 at 0.0987 0.9013 0.7988; neighbours 1 B at 1.19 Å, 2 Rb at 2.98 Å
I ×3 at 0.0000 0.0000 0.5000; neighbours 6 Rb at 3.51 Å
Volume 344.1 Å³ per formula unit, formation energy -315 kcal/mol
Same arrangement of atoms: Rb3H12B12Br, Rb3H12B12Cl